Relaxed crystal structure (calculated, machine-learned potential, ±1.2 kcal/mol per atom)

Li5SiAs3
Space group Cc (No. 9), 36 atoms in the conventional cell
Cell: a = 13.161 Å, b = 6.080 Å, c = 8.818 Å, β = 109.34 °
Li ×4 at 0.4989 0.2819 0.2729; neighbours 4 As at 2.58–2.67 Å, 1 Si at 2.87 Å, 4 Li at 2.92–3.13 Å
Li ×4 at 0.1726 0.2640 0.0791; neighbours 4 As at 2.59–2.67 Å, 1 Si at 2.81 Å, 5 Li at 2.92–3.08 Å
Li ×4 at 0.3244 0.7639 0.9101; neighbours 4 As at 2.57–2.64 Å, 1 Si at 2.82 Å, 5 Li at 2.94–3.09 Å
Li ×4 at 0.3443 0.2568 0.9224; neighbours 4 As at 2.58–2.77 Å, 5 Li at 3.01–3.17 Å
Li ×4 at 0.1611 0.2422 0.5821; neighbours 4 As at 2.62–2.72 Å, 5 Li at 3.01–3.17 Å
Si ×4 at 0.4996 0.8234 0.1956; neighbours 3 As at 2.26 Å, 3 Li at 2.81–2.87 Å
As ×4 at 0.0003 0.0316 0.0369; neighbours 1 Si at 2.26 Å, 6 Li at 2.58–2.63 Å
As ×4 at 0.3403 0.0116 0.6732; neighbours 1 Si at 2.27 Å, 7 Li at 2.63–2.76 Å
As ×4 at 0.1585 0.4899 0.3276; neighbours 1 Si at 2.27 Å, 7 Li at 2.57–2.77 Å
Volume 166.4 Å³ per formula unit, formation energy −132 kcal/mol